Relaxed crystal structures (calculated, machine-learned potential, ±0.7 kcal/mol per atom)

Li3MnF6
Space group P1 (No. 1), 10 atoms in the conventional cell
Cell: a = 5.343 Å, b = 5.420 Å, c = 5.438 Å, α = 61.59 °, β = 66.06 °, γ = 78.47 °
Li ×1 at 0.6968 0.6463 0.7686
Li ×1 at 0.4996 0.0760 0.8980
Li ×1 at 0.3017 0.3400 0.2614
Mn ×1 at 0.9932 0.9857 0.0182
F ×1 at 0.7836 0.7252 0.3795
F ×1 at 0.2401 0.2327 0.6568
F ×1 at 0.6598 0.2696 0.0089
F ×1 at 0.1410 0.1150 0.1902
F ×1 at 0.3376 0.7204 0.9994
F ×1 at 0.8465 0.8892 0.8191
Volume 126.6 Å³ per formula unit, formation energy -684 kcal/mol

LiMn2F9
Space group Cc (No. 9), 48 atoms in the conventional cell
Cell: a = 4.839 Å, b = 8.341 Å, c = 14.080 Å, β = 98.63 °
Li ×4 at 0.4056 0.7683 0.5110
Mn ×4 at 0.5411 0.4269 0.8487
Mn ×4 at 0.4707 0.4307 0.6580
F ×4 at 0.8588 0.0688 0.7524
F ×4 at 0.5888 0.5883 0.5942
F ×4 at 0.7076 0.2728 0.9173
F ×4 at 0.2160 0.9193 0.4163
F ×4 at 0.6083 0.2822 0.5921
F ×4 at 0.2890 0.9319 0.7548
F ×4 at 0.3693 0.2854 0.7510
F ×4 at 0.7639 0.9169 0.9135
F ×4 at 0.6407 0.9253 0.5891
Volume 140.5 Å³ per formula unit, formation energy -682 kcal/mol

---

Relaxed crystal structures (±0.03 eV/atom)

### Li2Mn3F8
Space group P2_1/c (No. 14), 26 atoms in the conventional cell
Cell: a = 5.676 Å, b = 8.563 Å, c = 9.223 Å, β = 120.14 °
Li ×4; neighbours 4 F at 1.81–1.94 Å
Mn ×2; neighbours 6 F at 2.10–2.14 Å
Mn ×4; neighbours 5 F at 2.03–2.10 Å
F ×4; neighbours 1 Li at 1.94 Å, 2 Mn at 2.03–2.12 Å
F ×4; neighbours 1 Li at 1.82 Å, 2 Mn at 2.06–2.08 Å
F ×4; neighbours 1 Li at 1.87 Å, 2 Mn at 2.10 Å
F ×4; neighbours 1 Li at 1.81 Å, 2 Mn at 2.04–2.14 Å
Volume 193.8 Å³ per formula unit, formation energy -2.964 eV/atom

---

### LiMnF4
Space group P2_1/c (No. 14), 24 atoms in the conventional cell
Cell: a = 5.832 Å, b = 4.879 Å, c = 9.741 Å, β = 90.01 °
Li ×4; neighbours 6 F at 1.94–2.27 Å
Mn ×4; neighbours 6 F at 1.81–2.16 Å
F ×4; neighbours 1 Mn at 1.83 Å, 2 Li at 1.94–2.03 Å
F ×4; neighbours 1 Mn at 1.81 Å, 2 Li at 1.95–2.27 Å
F ×4; neighbours 2 Mn at 1.87–2.16 Å, 1 Li at 2.03 Å
F ×4; neighbours 2 Mn at 1.88–2.10 Å, 1 Li at 2.04 Å
Volume 69.3 Å³ per formula unit, formation energy -2.877 eV/atom

---

### LiMn2F5
Space group C2/c (No. 15), 32 atoms in the conventional cell
Cell: a = 10.942 Å, b = 5.136 Å, c = 7.431 Å, β = 113.60 °
Li ×4; neighbours 6 F at 2.00–2.13 Å
Mn ×8; neighbours 6 F at 2.02–2.34 Å
F ×8; neighbours 1 Li at 2.03 Å, 3 Mn at 2.11–2.34 Å
F ×8; neighbours 1 Li at 2.00 Å, 2 Mn at 2.02–2.06 Å
F ×4; neighbours 2 Mn at 2.11 Å, 2 Li at 2.13 Å
Volume 95.7 Å³ per formula unit, formation energy -2.993 eV/atom